LiMg6La polymorphs (computed, machine-learned potential, ±7 meV/atom)

a) Pm, 201.8 Å³ per formula unit, relative energy 21 meV/atom; a = 6.461 Å, b = 5.061 Å, c = 6.565 Å, β = 110.0 °
   Li (0.889, 0.000, 0.703): 8 Mg at 3.04–3.33 Å, 2 La at 3.33 Å
   La (0.632, 0.500, 0.389): 12 Mg at 3.23–3.93 Å, 2 Li at 3.33 Å, 2 La at 5.06 Å
   Mg (0.838, 0.000, 0.175): 6 Mg at 3.03–3.32 Å, 1 Li at 3.22 Å, 2 La at 3.38 Å
   Mg (0.324, 0.000, 0.105): 8 Mg at 3.11–3.34 Å, 1 Li at 3.13 Å, 2 La at 3.36 Å
   Mg (0.365, 0.000, 0.612): 2 Li at 3.23–3.33 Å, 8 Mg at 3.25–3.39 Å, 2 La at 3.64 Å
   Mg (0.679, 0.500, 0.899): 7 Mg at 3.08–3.39 Å, 2 La at 3.26–3.33 Å, 2 Li at 3.33 Å
   Mg (0.164, 0.500, 0.819): 2 Li at 3.04 Å, 8 Mg at 3.11–3.35 Å, 2 La at 3.63–3.93 Å
   Mg (0.109, 0.500, 0.298): 9 Mg at 3.03–3.34 Å, 2 La at 3.23–3.33 Å
b) Pm, 196.1 Å³ per formula unit, relative energy 0 meV/atom; a = 5.739 Å, b = 5.110 Å, c = 6.757 Å, β = 98.3 °
   Li (0.130, 0.000, 0.211): 6 Mg at 2.90–3.13 Å, 2 La at 3.14–3.42 Å
   La (0.642, 0.000, 0.449): 2 Li at 3.14–3.42 Å, 12 Mg at 3.33–3.82 Å, 2 La at 5.11 Å
   Mg (0.675, 0.000, 0.961): 1 Li at 2.90 Å, 8 Mg at 3.05–3.27 Å, 2 La at 3.33–3.44 Å
   Mg (0.162, 0.000, 0.766): 1 Li at 3.04 Å, 8 Mg at 3.05–3.36 Å, 2 La at 3.41–3.73 Å
   Mg (0.885, 0.500, 0.233): 2 Li at 2.93 Å, 6 Mg at 2.98–3.27 Å, 2 La at 3.34 Å
   Mg (0.370, 0.500, 0.063): 9 Mg at 3.01–3.42 Å, 2 Li at 3.13 Å, 2 La at 3.82 Å
   Mg (0.297, 0.500, 0.557): 7 Mg at 2.98–3.42 Å, 2 La at 3.38 Å
   Mg (0.839, 0.500, 0.760): 8 Mg at 3.10–3.42 Å, 2 La at 3.40 Å

* * *

Isostructural TMg14LaO16, T = Na, K and Rb, P4/mmm (No. 123) (±0.03 eV/atom)

compound	a (Å)	c (Å)	volume per formula unit (Å³)	T–O distance (Å)	formation energy (eV/atom)
NaMg14LaO16	8.616	4.353	323.1	2.18	-2.964
KMg14LaO16	8.679	4.438	334.2	2.22	-2.871
RbMg14LaO16	8.719	4.500	342.1	2.25	-2.796

* * *

LiMg14LaO16 polymorphs (±7 meV/atom)

1) Pm, 317.1 Å³ per formula unit, relative energy 2 meV/atom
   Li: 6 O at 1.99–2.29 Å
   La: 6 O at 2.18–2.38 Å
   Mg: 5 to 6 O at 1.90–2.33 Å
   O: 2 to 6 Mg at 1.90–2.33 Å, 0 to 2 Li at 1.99–2.29 Å, 0 to 2 La at 2.18–2.38 Å
2) Amm2, 317.9 Å³ per formula unit, relative energy 0 meV/atom
   Li: 6 O at 2.12–2.22 Å
   La: 6 O at 2.18–2.38 Å
   Mg: 5 to 6 O at 1.94–2.34 Å
   O: 2 to 6 Mg at 1.94–2.34 Å, 0 to 2 Li at 2.12–2.22 Å, 0 to 2 La at 2.18–2.38 Å